# Crystal structure (computed, from a machine-learned potential, ±0.7 kcal/mol per atom)

RbHoS2O9
Space group P2_1/c (No. 14), 52 atoms in the conventional cell
Cell: a = 9.766 Å, b = 8.874 Å, c = 10.207 Å, β = 118.24 °
Rb ×4; neighbours 11 O at 2.76–3.67 Å
Ho ×4; neighbours 9 O at 2.31–2.67 Å
S ×4; neighbours 4 O at 1.47 Å
S ×4; neighbours 4 O at 1.46 Å
O ×4; neighbours 1 S at 1.47 Å, 1 Ho at 2.31 Å, 2 Rb at 3.06–3.67 Å
O ×4; neighbours 1 Ho at 2.67 Å, 1 Rb at 3.36 Å
O ×4; neighbours 1 S at 1.47 Å, 1 Ho at 2.34 Å, 1 Rb at 3.03 Å
O ×4; neighbours 1 S at 1.48 Å, 1 Ho at 2.38 Å, 1 Rb at 2.93 Å
O ×4; neighbours 1 S at 1.47 Å, 1 Ho at 2.47 Å, 1 Rb at 2.77 Å
O ×4; neighbours 1 S at 1.47 Å, 1 Ho at 2.31 Å, 2 Rb at 3.06–3.62 Å
O ×4; neighbours 1 S at 1.46 Å, 1 Ho at 2.33 Å, 1 Rb at 3.00 Å
O ×4; neighbours 1 S at 1.48 Å, 1 Ho at 2.39 Å, 1 Rb at 2.90 Å
O ×4; neighbours 1 S at 1.47 Å, 1 Ho at 2.47 Å, 1 Rb at 2.76 Å
Volume 194.8 Å³ per formula unit, formation energy -598 kcal/mol